# Relaxed crystal structure (computed, ±5 kJ/mol per atom)

### SnAs3
Space group C2/m (No. 12), 8 atoms in the conventional cell
Cell: a = 11.842 Å, b = 3.884 Å, c = 4.073 Å, β = 109.90 °
Sn ×2; neighbours 6 As at 2.81–2.85 Å
As ×4; neighbours 3 As at 2.53–2.74 Å, 1 Sn at 2.85 Å
As ×2; neighbours 2 As at 2.74 Å, 4 Sn at 2.81 Å
Volume 88.1 Å³ per formula unit, formation energy 10 kJ/mol